CuV3O8 polymorphs (computed, ±8 kJ/mol)

A) P1, 138.9 Å³ per formula unit, relative energy 31.0 kJ/mol
   V: 6 O at 1.60–2.51 Å, 0 to 2 V at 2.77–2.87 Å
   Cu: 4 O at 1.91–2.04 Å
   O: 2 to 3 V at 1.60–2.51 Å, 0 to 1 Cu at 1.91–2.04 Å

B) P1, 139.1 Å³ per formula unit, relative energy 0.0 kJ/mol
   V: 6 O at 1.60–2.63 Å
   Cu: 6 O at 1.92–2.47 Å
   O: 1 to 3 V at 1.60–2.63 Å, 0 to 2 Cu at 1.92–2.47 Å


CuV6O15 polymorphs (±14 kJ/mol)

1) P1, 261.2 Å³ per formula unit, relative energy 0.0 kJ/mol; a = 7.228 Å, b = 7.717 Å, c = 10.020 Å, α = 105.5 °, β = 90.4 °, γ = 103.3 °
   V: 5 to 6 O at 1.58–2.72 Å
   Cu: 4 O at 1.88–2.17 Å
   O: 1 to 4 V at 1.58–2.72 Å, 0 to 1 Cu at 1.88–2.17 Å
2) P1, 262.8 Å³ per formula unit, relative energy 0.2 kJ/mol; a = 7.221 Å, b = 7.771 Å, c = 10.040 Å, α = 106.0 °, β = 90.1 °, γ = 103.4 °
   V: 5 to 6 O at 1.58–2.71 Å
   Cu: 4 O at 1.87–2.22 Å
   O: 1 to 4 V at 1.58–2.71 Å, 0 to 1 Cu at 1.87–2.22 Å


CuVN2 polymorphs (±7 meV/atom)

a) Cmcm, 47.8 Å³ per formula unit, relative energy 858 meV/atom; a = 4.542 Å, b = 4.560 Å, c = 9.229 Å
   V (0.500, 0.332, 0.750): 2 N at 1.82 Å
   Cu (0.500, 0.000, 0.000): 6 N at 1.99–2.36 Å
   N (0.500, 0.421, 0.558): 1 N at 1.29 Å, 1 V at 1.82 Å, 3 Cu at 1.99–2.36 Å
b) Pna2_1, 43.8 Å³ per formula unit, relative energy 0 meV/atom; a = 5.343 Å, b = 6.199 Å, c = 5.286 Å
   V (0.081, 0.381, 0.990): 4 N at 1.81–1.85 Å
   Cu (0.096, 0.864, 0.022): 4 N at 2.00–2.06 Å
   N (0.066, 0.389, 0.338): 2 V at 1.81–1.85 Å, 2 Cu at 2.04–2.06 Å
   N (0.088, 0.864, 0.400): 2 V at 1.82 Å, 2 Cu at 2.00–2.06 Å


CuVO3 polymorphs (±3 kJ/mol)

a) Cm, 71.7 Å³ per formula unit, energy above the lowest 36.3 kJ/mol
   V: 4 O at 1.64–1.84 Å
   Cu: 4 O at 1.88–2.11 Å
   O: 1 V at 1.67 Å, 2 Cu at 2.11 Å
   O: 1 V at 1.64 Å, 1 Cu at 1.88 Å
   O: 2 V at 1.84 Å, 1 Cu at 1.95 Å
b) R-3, 49.2 Å³ per formula unit, energy above the lowest 0.0 kJ/mol
   V: 6 O at 1.78–2.06 Å
   Cu: 6 O at 2.03–2.23 Å
   O: 2 V at 1.78–2.06 Å, 2 Cu at 2.03–2.23 Å
c) Cm, 71.2 Å³ per formula unit, energy above the lowest 36.3 kJ/mol
   V: 4 O at 1.64–1.84 Å
   Cu: 4 O at 1.88–2.10 Å
   O: 1 V at 1.67 Å, 2 Cu at 2.10 Å
   O: 1 V at 1.64 Å, 1 Cu at 1.88 Å
   O: 2 V at 1.84 Å, 1 Cu at 1.95 Å
d) Im-3, 46.7 Å³ per formula unit, energy above the lowest 22.4 kJ/mol
   V: 6 O at 1.90 Å
   Cu: 4 O at 1.94 Å
   O: 2 V at 1.90 Å, 1 Cu at 1.94 Å


CuVO4 polymorphs (±7 meV/atom)

A) P2_1/c, 69.3 Å³ per formula unit, energy above the lowest 117 meV/atom; a = 5.889 Å, b = 9.055 Å, c = 10.464 Å, β = 96.3 °
   V: 5 to 6 O at 1.61–2.71 Å
   Cu: 5 O at 1.80–2.44 Å
   O: 1 to 2 V at 1.61–2.71 Å, 1 to 2 Cu at 1.80–2.44 Å
B) Imma, 65.2 Å³ per formula unit, energy above the lowest 0 meV/atom; a = 5.589 Å, b = 6.123 Å, c = 7.627 Å
   V: 6 O at 1.66–2.15 Å, 2 V at 2.86 Å
   Cu: 4 O at 1.83 Å
   O: 0 to 2 Cu at 1.83 Å, 1 to 2 V at 1.66–2.15 Å


CuWO4 polymorphs

a) P2/c, 64.7 Å³ per formula unit, relative energy 8 meV/atom; a = 4.674 Å, b = 5.510 Å, c = 5.042 Å, β = 94.9 °
   Cu: 6 O at 1.95–2.35 Å
   W: 6 O at 1.77–2.13 Å
   O: 1 to 2 W at 1.77–2.13 Å, 1 to 2 Cu at 1.95–2.35 Å
b) P-1, 66.1 Å³ per formula unit, relative energy 0 meV/atom; a = 4.700 Å, b = 4.865 Å, c = 5.836 Å, α = 88.3 °, β = 82.5 °, γ = 87.5 °
   Cu: 6 O at 1.95–2.44 Å
   W: 6 O at 1.76–2.21 Å
   O: 1 to 2 W at 1.76–2.21 Å, 1 to 2 Cu at 1.95–2.44 Å
c) P2_1/c, 85.9 Å³ per formula unit, relative energy 98 meV/atom; a = 7.035 Å, b = 8.202 Å, c = 11.938 Å, β = 93.7 °
   Cu: 5 O at 1.91–2.40 Å
   W: 4 to 5 O at 1.73–2.09 Å
   O: 1 to 2 W at 1.73–2.09 Å, 1 to 2 Cu at 1.91–2.40 Å
d) P-1, 83.7 Å³ per formula unit, relative energy 62 meV/atom; a = 4.859 Å, b = 5.823 Å, c = 6.523 Å, α = 105.7 °, β = 92.5 °, γ = 107.8 °
   Cu: 5 O at 1.90–2.25 Å
   W: 6 O at 1.74–2.27 Å
   O: 1 to 2 W at 1.74–2.27 Å, 1 to 2 Cu at 1.90–2.25 Å